Crystal structures (calculated, from a machine-learned potential, ±0.05 eV per atom)

### K2Re3C3TeN3S3
Space group Ia-3 (No. 206), 240 atoms in the conventional cell
Cell: a = 17.183 Å
K ×8 at 0.5000 0.5000 0.5000
K ×24 at 0.9367 0.5000 0.7500
Re ×48 at 0.1719 0.1848 0.2858
Te ×16 at 0.1389 0.1389 0.1389
C ×48 at 0.0872 0.1082 0.3305
S ×48 at 0.5865 0.7950 0.7705
N ×48 at 0.0417 0.0644 0.3556
Volume 317.1 Å³ per formula unit, formation energy -6.40 eV per formula unit

### K2Re3C2N2Se5
Space group P2_1/c (No. 14), 56 atoms in the conventional cell
Cell: a = 9.702 Å, b = 13.047 Å, c = 12.207 Å, β = 123.71 °
K ×4 at 0.7642 0.4402 0.8187
K ×4 at 0.4047 0.1705 0.5024
Re ×4 at 0.8086 0.0283 0.9955
Re ×4 at 0.9511 0.6388 0.4829
Re ×4 at 0.8805 0.4865 0.3179
C ×4 at 0.7468 0.0398 0.6140
C ×4 at 0.8995 0.7958 0.4653
Se ×4 at 0.9805 0.1480 0.1877
Se ×4 at 0.2508 0.6734 0.6612
Se ×4 at 0.3428 0.4032 0.6950
Se ×4 at 0.8829 0.6171 0.6533
Se ×4 at 0.4600 0.5782 0.5249
N ×4 at 0.8733 0.8837 0.4587
N ×4 at 0.3312 0.5576 0.9988
Volume 321.4 Å³ per formula unit, formation energy -7.04 eV per formula unit

### KCNS
Space group Pbcm (No. 57), 16 atoms in the conventional cell
Cell: a = 6.578 Å, b = 11.265 Å, c = 6.162 Å
K ×4 at 0.7704 0.4022 0.7500
C ×4 at 0.2443 0.5290 0.7500
S ×4 at 0.9398 0.1297 0.7500
N ×4 at 0.3729 0.4569 0.7500
Volume 114.2 Å³ per formula unit, formation energy -1.72 eV per formula unit

### KCNS
Space group Ima2 (No. 46), 16 atoms in the conventional cell
Cell: a = 7.668 Å, b = 6.766 Å, c = 6.534 Å
K ×4 at 0.0000 0.5000 0.2284
C ×4 at 0.7500 0.9750 0.2822
S ×4 at 0.2500 0.6388 0.5952
N ×4 at 0.7500 0.8612 0.4184
Volume 84.7 Å³ per formula unit, formation energy -1.97 eV per formula unit

### KCNS
Space group P2_1/c (No. 14), 16 atoms in the conventional cell
Cell: a = 6.890 Å, b = 7.427 Å, c = 7.601 Å, β = 111.55 °
K ×4 at 0.2851 0.5773 0.7601
C ×4 at 0.7434 0.9741 0.2655
S ×4 at 0.7913 0.8352 0.1174
N ×4 at 0.2959 0.5714 0.1299
Volume 90.4 Å³ per formula unit, formation energy -2.00 eV per formula unit

### KTlC4N4
Space group I4_1/a (No. 88), 40 atoms in the conventional cell, origin choice 2
Cell: a = 7.398 Å, c = 14.631 Å
K ×4 at 0.5000 0.7500 0.6250
Tl ×4 at 0.0000 0.7500 0.3750
C ×16 at 0.6540 0.4355 0.7900
N ×16 at 0.2633 0.9655 0.7447
Volume 200.2 Å³ per formula unit, formation energy 3.11 eV per formula unit

### K3NaUC3O11
Space group P-62c (No. 190), 38 atoms in the conventional cell
Cell: a = 9.182 Å, c = 8.167 Å
K ×6 at 0.7030 0.7030 0.0000
Na ×2 at 0.6667 0.3333 0.7500
U ×2 at 0.6667 0.3333 0.2500
C ×6 at 0.3658 0.3567 0.2500
O ×6 at 0.5169 0.4880 0.2500
O ×6 at 0.7641 0.1317 0.7500
O ×4 at 0.3333 0.6667 0.5284
O ×6 at 0.1505 0.7859 0.7500
Volume 298.2 Å³ per formula unit, formation energy -42.80 eV per formula unit

### KNbCPO7
Space group P2_1 (No. 4), 22 atoms in the conventional cell
Cell: a = 5.001 Å, b = 6.373 Å, c = 9.589 Å, β = 98.34 °
K ×2 at 0.9050 0.8508 0.8450
Nb ×2 at 0.2709 0.2733 0.6702
P ×2 at 0.3209 0.7706 0.5663
C ×2 at 0.4763 0.2563 0.9247
O ×2 at 0.4289 0.7589 0.9506
O ×2 at 0.2108 0.2587 0.8780
O ×2 at 0.6163 0.2518 0.8183
O ×2 at 0.2785 0.5786 0.6596
O ×2 at 0.2724 0.9612 0.6577
O ×2 at 0.8773 0.2657 0.5684
O ×2 at 0.6110 0.7718 0.5353
Volume 151.2 Å³ per formula unit, formation energy -25.17 eV per formula unit